## Relaxed crystal structures (calculated, ±1.5 kcal/mol per atom)

### Na2Mg4Zr4SiS11O48
Space group P1 (No. 1), 210 atoms in the conventional cell
Cell: a = 8.719 Å, b = 15.104 Å, c = 22.169 Å, α = 89.95 °, β = 89.83 °, γ = 89.99 °
Na: neighbours 5 to 6 O at 2.20–2.67 Å
Mg: neighbours 6 O at 1.92–2.14 Å
Zr: neighbours 6 O at 1.86–2.22 Å
Si: neighbours 4 O at 1.56–1.68 Å
S: neighbours 4 O at 1.43–1.53 Å
O: neighbours 0 to 1 S at 1.43–1.53 Å, 0 to 1 Mg at 1.92–2.14 Å, 0 to 1 Zr at 1.86–2.22 Å, 0 to 1 Si at 1.56–1.68 Å, 0 to 1 Na at 2.20–2.67 Å
Volume 973.2 Å³ per formula unit, formation energy -3688 kcal/mol

### BiSe
Space group P-1 (No. 2), 4 atoms in the conventional cell
Cell: a = 4.161 Å, b = 4.257 Å, c = 18.190 Å, α = 92.61 °, β = 92.46 °, γ = 90.00 °
Bi ×2 at 0.7334 0.7330 0.4126; neighbours 5 Se at 2.93–2.99 Å
Se ×2 at 0.2359 0.2356 0.4261; neighbours 5 Bi at 2.93–2.99 Å
Volume 160.8 Å³ per formula unit, formation energy 1 kcal/mol

### Pd3Bi2S2
Space group C2/m (No. 12), 28 atoms in the conventional cell
Cell: a = 11.654 Å, b = 8.309 Å, c = 8.264 Å, β = 134.63 °
Bi ×4 at 0.2476 0.5000 0.7383; neighbours 6 Pd at 2.71–2.92 Å
Bi ×4 at 0.2659 0.5000 0.2711; neighbours 1 Pd at 2.86 Å, 2 S at 3.27 Å
Pd ×4 at 0.7500 0.2500 0.5000; neighbours 2 S at 2.34 Å, 2 Bi at 2.88 Å
Pd ×4 at 0.4720 0.5000 0.1984; neighbours 2 S at 2.33 Å, 3 Bi at 2.71–2.92 Å
Pd ×4 at 0.0000 0.2720 0.5000; neighbours 2 S at 2.34 Å, 2 Bi at 2.79 Å
S ×8 at 0.9714 0.2804 0.1905; neighbours 3 Pd at 2.33 Å, 1 Bi at 3.27 Å
Volume 142.4 Å³ per formula unit, formation energy -60 kcal/mol

### Cu3Se2
Space group P-42_1m (No. 113), 10 atoms in the conventional cell
Cell: a = 6.333 Å, c = 4.289 Å
Cu ×2 at 0.5000 0.5000 0.0000; neighbours 4 Se at 2.51 Å
Cu ×4 at 0.1452 0.6452 0.7573; neighbours 4 Se at 2.40–2.44 Å
Se ×4 at 0.2703 0.7703 0.2632; neighbours 6 Cu at 2.40–2.51 Å
Volume 86.0 Å³ per formula unit, formation energy -28 kcal/mol

### AuS2
Space group P1 (No. 1), 6 atoms in the conventional cell
Cell: a = 4.285 Å, b = 5.481 Å, c = 6.285 Å, α = 105.39 °, β = 106.92 °, γ = 105.39 °
Au ×1 at 0.8843 0.1967 0.9687; neighbours 3 S at 2.29–2.88 Å
Au ×1 at 0.4668 0.4298 0.3528; neighbours 3 S at 2.32–2.40 Å
S ×1 at 0.5834 0.0498 0.1872; neighbours 2 Au at 2.29–2.32 Å
S ×1 at 0.2260 0.3717 0.7766; neighbours 1 S at 2.04 Å, 1 Au at 2.33 Å
S ×1 at 0.3224 0.8093 0.5252; neighbours 1 S at 2.07 Å, 2 Au at 2.40–2.88 Å
S ×1 at 0.0170 0.6426 0.6895; neighbours 2 S at 2.04–2.07 Å, 1 Au at 2.39 Å
Volume 63.2 Å³ per formula unit, formation energy 17 kcal/mol

### RbUH8P2O11
Space group P2_1/c (No. 14), 92 atoms in the conventional cell
Cell: a = 8.573 Å, b = 10.135 Å, c = 13.499 Å, β = 113.10 °
Rb ×4 at 0.2854 0.5509 0.1794; neighbours 10 O at 2.87–3.23 Å
U ×4 at 0.0481 0.6968 0.3509; neighbours 7 O at 1.78–2.45 Å
P ×4 at 0.0512 0.8674 0.1148; neighbours 1 H at 1.39 Å, 3 O at 1.52–1.53 Å
P ×4 at 0.7575 0.5218 0.1095; neighbours 1 H at 1.39 Å, 3 O at 1.50–1.58 Å
H ×4 at 0.5321 0.8081 0.1295; neighbours 1 O at 0.98 Å
H ×4 at 0.4476 0.7393 0.0201; neighbours 1 O at 0.97 Å
H ×4 at 0.5463 0.7560 0.3080; neighbours 1 O at 0.98 Å
H ×4 at 0.3758 0.8272 0.2505; neighbours 1 O at 0.97 Å
H ×4 at 0.5857 0.6177 0.4522; neighbours 1 O at 0.97 Å
H ×4 at 0.6995 0.5674 0.3938; neighbours 1 O at 0.97 Å
H ×4 at 0.8768 0.8568 0.0854; neighbours 1 P at 1.39 Å
H ×4 at 0.6463 0.5237 0.1613; neighbours 1 P at 1.39 Å
O ×4 at 0.8657 0.7995 0.3174; neighbours 1 U at 1.78 Å, 1 Rb at 2.87 Å
O ×4 at 0.2284 0.5934 0.3794; neighbours 1 U at 1.78 Å, 1 Rb at 2.96 Å
O ×4 at 0.9198 0.5882 0.1781; neighbours 1 P at 1.50 Å, 1 U at 2.42 Å, 1 Rb at 3.15 Å
O ×4 at 0.1380 0.8039 0.2260; neighbours 1 P at 1.53 Å, 1 U at 2.37 Å, 1 Rb at 3.03 Å
O ×4 at 0.0997 0.7056 0.5330; neighbours 1 P at 1.52 Å, 1 U at 2.32 Å, 1 Rb at 3.17 Å
O ×4 at 0.2318 0.8853 0.4334; neighbours 1 P at 1.52 Å, 1 U at 2.45 Å, 1 Rb at 3.23 Å
O ×4 at 0.6650 0.5881 0.9952; neighbours 1 P at 1.58 Å, 1 Rb at 2.92 Å
O ×4 at 0.9042 0.5145 0.3787; neighbours 1 P at 1.53 Å, 1 U at 2.33 Å
O ×4 at 0.5519 0.7814 0.0660; neighbours 2 H at 0.97 Å
O ×4 at 0.4904 0.8232 0.2535; neighbours 2 H at 0.97 Å, 2 Rb at 2.91–3.21 Å
O ×4 at 0.5901 0.6057 0.3820; neighbours 2 H at 0.97 Å, 1 Rb at 3.00 Å
Volume 269.7 Å³ per formula unit, formation energy -928 kcal/mol

### K2CuTiF6
Space group I4/mmm (No. 139), 20 atoms in the conventional cell
Cell: a = 5.885 Å, c = 8.295 Å
K ×4 at 0.0000 0.5000 0.7500; neighbours 12 F at 2.94 Å
Ti ×2 at 0.0000 0.0000 0.0000; neighbours 6 F at 1.91–1.99 Å
Cu ×2 at 0.0000 0.0000 0.5000; neighbours 6 F at 2.18–2.24 Å
F ×8 at 0.7386 0.7386 0.5000; neighbours 1 Ti at 1.99 Å, 1 Cu at 2.18 Å, 4 K at 2.94 Å
F ×4 at 0.0000 0.0000 0.2297; neighbours 1 Ti at 1.91 Å, 1 Cu at 2.24 Å, 4 K at 2.95 Å
Volume 143.6 Å³ per formula unit, formation energy -678 kcal/mol
Same arrangement of atoms: Rb2NaNbF6, K2LiMnF6, Rb2LiNiF6, Rb2LiTiF6

### Li6NiCrC2P2O14
Space group Pm (No. 6), 26 atoms in the conventional cell
Cell: a = 4.883 Å, b = 6.316 Å, c = 8.442 Å, β = 95.62 °
Li ×1 at 0.2006 0.5000 0.1049; neighbours 4 O at 1.88–2.11 Å
Li ×2 at 0.7228 0.2668 0.2702; neighbours 5 O at 2.11–2.18 Å
Li ×2 at 0.2712 0.7685 0.7302; neighbours 5 O at 2.08–2.17 Å
Li ×1 at 0.7999 0.0000 0.8888; neighbours 4 O at 1.82–2.07 Å
Cr ×1 at 0.2007 0.0000 0.3342; neighbours 6 O at 2.00–2.39 Å
Ni ×1 at 0.7943 0.5000 0.6682; neighbours 6 O at 1.99–2.24 Å
P ×1 at 0.2685 0.5000 0.4141; neighbours 4 O at 1.51–1.54 Å
P ×1 at 0.7329 0.0000 0.5930; neighbours 4 O at 1.53 Å
C ×1 at 0.3221 0.0000 0.0374; neighbours 3 O at 1.27–1.30 Å
C ×1 at 0.6783 0.5000 0.9560; neighbours 3 O at 1.28–1.29 Å
O ×1 at 0.0669 0.0000 0.0543; neighbours 1 C at 1.27 Å, 1 Li at 1.82 Å, 1 Cr at 2.39 Å
O ×1 at 0.6025 0.5000 0.0977; neighbours 1 C at 1.29 Å, 3 Li at 1.97–2.11 Å
O ×1 at 0.4938 0.0000 0.1656; neighbours 1 C at 1.30 Å, 1 Cr at 2.11 Å, 2 Li at 2.16 Å
O ×2 at 0.1613 0.3128 0.3081; neighbours 1 P at 1.54 Å, 1 Cr at 2.00 Å, 2 Li at 2.11–2.15 Å
O ×1 at 0.8241 0.0000 0.4250; neighbours 1 P at 1.53 Å, 1 Cr at 2.06 Å, 2 Li at 2.16 Å
O ×1 at 0.5864 0.5000 0.4351; neighbours 1 P at 1.54 Å, 1 Ni at 2.12 Å, 2 Li at 2.18 Å
O ×1 at 0.4177 0.0000 0.5819; neighbours 1 P at 1.53 Å, 2 Li at 2.10 Å, 1 Cr at 2.25 Å
O ×1 at 0.1641 0.5000 0.5771; neighbours 1 P at 1.51 Å, 1 Ni at 2.03 Å, 2 Li at 2.17 Å
O ×2 at 0.8480 0.1890 0.6936; neighbours 1 P at 1.54 Å, 1 Ni at 1.99 Å, 2 Li at 2.07 Å
O ×1 at 0.4981 0.5000 0.8328; neighbours 1 C at 1.29 Å, 1 Ni at 2.10 Å, 2 Li at 2.16 Å
O ×1 at 0.4113 0.0000 0.8999; neighbours 1 C at 1.28 Å, 3 Li at 1.91–2.11 Å
O ×1 at 0.9312 0.5000 0.9298; neighbours 1 C at 1.28 Å, 1 Li at 1.88 Å, 1 Ni at 2.24 Å
Volume 259.1 Å³ per formula unit, formation energy -1337 kcal/mol